Crystal structure (calculated, machine-learned potential, ±0.7 kcal/mol per atom)

### Y3AlFeS7
Space group P6_3 (No. 173), 24 atoms in the conventional cell
Cell: a = 9.544 Å, c = 6.108 Å
Y ×6; neighbours 7 S at 2.73–2.96 Å
Al ×2; neighbours 4 S at 2.22 Å
Fe ×2; neighbours 6 S at 2.48–2.56 Å
S ×6; neighbours 2 Fe at 2.48–2.56 Å, 3 Y at 2.75–2.86 Å
S ×6; neighbours 1 Al at 2.23 Å, 3 Y at 2.74–2.96 Å
S ×2; neighbours 1 Al at 2.22 Å, 3 Y at 2.73 Å
Volume 240.9 Å³ per formula unit, formation energy -524 kcal/mol
Same arrangement of atoms: Y3MnAlS7, NiDy3GaS7